Relaxed crystal structure (calculated, ±0.07 eV per atom)

### Sm3Np
Space group P6_3/mmc (No. 194), 8 atoms in the conventional cell
Cell: a = 7.062 Å, c = 5.671 Å
Sm ×6 at 0.3388 0.1694 0.7500; neighbours 4 Np at 3.47–3.53 Å, 12 Sm at 3.47–4.94 Å
Np ×2 at 0.6667 0.3333 0.2500; neighbours 12 Sm at 3.47–3.53 Å
Volume 122.5 Å³ per formula unit, formation energy 0.67 eV per formula unit
Same arrangement of atoms: Pm3Cd, Tb3In, Sm3In